## Relaxed crystal structures (calculated, ±0.03 eV/atom)

### Li5Fe2P3O12
Space group P2_1/c (No. 14), 88 atoms in the conventional cell
Cell: a = 8.394 Å, b = 8.528 Å, c = 14.973 Å, β = 123.36 °
Li ×4 at 0.2095 0.4646 0.6512
Li ×4 at 0.9008 0.8733 0.3129
Li ×4 at 0.8560 0.2848 0.2553
Li ×4 at 0.6593 0.3056 0.0432
Li ×4 at 0.5269 0.2275 0.8184
Fe ×4 at 0.1770 0.4420 0.4180
Fe ×4 at 0.6310 0.5576 0.8890
P ×4 at 0.0628 0.7502 0.5069
P ×4 at 0.7417 0.6089 0.1391
P ×4 at 0.4456 0.9082 0.8407
O ×4 at 0.1016 0.1349 0.5486
O ×4 at 0.6728 0.1017 0.1098
O ×4 at 0.9323 0.3371 0.4017
O ×4 at 0.3723 0.4074 0.8077
O ×4 at 0.0303 0.6395 0.4169
O ×4 at 0.8692 0.7567 0.1865
O ×4 at 0.6074 0.6357 0.0183
O ×4 at 0.3580 0.0339 0.7527
O ×4 at 0.4333 0.7436 0.7949
O ×4 at 0.2596 0.8270 0.5539
O ×4 at 0.6547 0.9535 0.9190
O ×4 at 0.8572 0.4573 0.1638
Volume 223.8 Å³ per formula unit, formation energy -2.458 eV/atom

---

### LiFe2P3O12
Space group Pc (No. 7), 72 atoms in the conventional cell
Cell: a = 8.342 Å, b = 8.526 Å, c = 14.272 Å, β = 125.08 °
Li ×2 at 0.3868 0.0579 0.1534
Li ×2 at 0.9740 0.4676 0.6789
Fe ×2 at 0.6090 0.2136 0.3799
Fe ×2 at 0.3769 0.7011 0.1133
Fe ×2 at 0.1391 0.2749 0.8870
Fe ×2 at 0.8655 0.7975 0.6224
P ×2 at 0.5380 0.5113 0.5045
P ×2 at 0.2409 0.3723 0.1435
P ×2 at 0.9791 0.6434 0.8603
P ×2 at 0.0584 0.1401 0.6424
P ×2 at 0.7306 0.8645 0.3482
P ×2 at 0.4532 0.9925 0.9981
O ×2 at 0.6239 0.8988 0.5728
O ×2 at 0.4472 0.0747 0.3986
O ×2 at 0.2443 0.8597 0.1409
O ×2 at 0.8718 0.1705 0.8136
O ×2 at 0.5291 0.3762 0.4343
O ×2 at 0.1496 0.3349 0.0197
O ×2 at 0.2793 0.5547 0.1616
O ×2 at 0.9072 0.7697 0.7724
O ×2 at 0.7399 0.5844 0.5736
O ×2 at 0.9813 0.4822 0.8177
O ×2 at 0.1851 0.6948 0.9629
O ×2 at 0.4283 0.2752 0.2179
O ×2 at 0.5947 0.7206 0.2750
O ×2 at 0.8780 0.1783 0.5188
O ×2 at 0.0411 0.9760 0.6742
O ×2 at 0.2612 0.0723 0.9609
O ×2 at 0.0738 0.2601 0.7256
O ×2 at 0.6355 0.0222 0.3032
O ×2 at 0.8115 0.8330 0.4697
O ×2 at 0.4932 0.8624 0.0885
O ×2 at 0.8436 0.3711 0.4056
O ×2 at 0.1017 0.6543 0.6780
O ×2 at 0.5199 0.5518 0.1035
O ×2 at 0.3783 0.3718 0.9314
Volume 207.7 Å³ per formula unit, formation energy -2.028 eV/atom

---

### Li4FeP2O8
Space group P-1 (No. 2), 15 atoms in the conventional cell
Cell: a = 4.848 Å, b = 5.127 Å, c = 6.125 Å, α = 94.48 °, β = 94.38 °, γ = 98.59 °
Li ×2 at 0.1532 0.2939 0.5178
Li ×2 at 0.3458 0.6172 0.2045
Fe ×1 at 0.0000 0.0000 0.0000
P ×2 at 0.3697 0.8221 0.7305
O ×2 at 0.2261 0.6890 0.9179
O ×2 at 0.2477 0.6751 0.5094
O ×2 at 0.3129 0.1887 0.2418
O ×2 at 0.2997 0.1068 0.7471
Volume 149.5 Å³ per formula unit, formation energy -2.499 eV/atom